## Polymorphs of P4N7 (calculated, from a machine-learned potential, ±7 meV/atom)

1) C2/c, 102.0 Å³ per formula unit, relative energy 43 meV/atom
   P: 4 to 5 N at 1.58–1.82 Å
   N: 2 to 3 P at 1.58–1.82 Å
2) P2_1/c, 133.7 Å³ per formula unit, relative energy 0 meV/atom
   P: 4 N at 1.55–1.71 Å, 0 to 1 P at 2.55 Å
   N: 2 to 3 P at 1.55–1.71 Å

## Polymorphs of P4S3

A) Pnma, 166.5 Å³ per formula unit, energy above the lowest 2 meV/atom; a = 10.781 Å, b = 9.663 Å, c = 6.394 Å
   P: 1 to 3 S at 2.10 Å, 0 to 2 P at 2.23 Å
   S: 2 P at 2.10 Å

B) Pnma, 166.5 Å³ per formula unit, energy above the lowest 0 meV/atom; a = 10.342 Å, b = 9.473 Å, c = 13.598 Å
   P: 1 to 3 S at 2.09–2.11 Å, 0 to 2 P at 2.23 Å
   S: 2 P at 2.09–2.11 Å

## Polymorphs of P4Se3 (±1.1 kcal/mol)

A) Pnma, 181.5 Å³ per formula unit, energy above the lowest 0.2 kcal/mol
   P: 0 to 2 P at 2.23 Å, 1 to 3 Se at 2.24–2.26 Å
   Se: 2 P at 2.24–2.26 Å

B) Pnma, 180.4 Å³ per formula unit, energy above the lowest 0.0 kcal/mol
   P: 0 to 2 P at 2.23 Å, 1 to 3 Se at 2.24 Å
   Se: 2 P at 2.24 Å